## Solid-state reactions, energies at 0 K (calculated)

2 RbI + SrO = Rb2O + SrI2
Formation energies (kJ/mol): RbI -333.5; SrO -593.2; Rb2O -324.0; SrI2 -567.8.
ΔE = 1×(-324.0) + 1×(-567.8) − 2×(-333.5) − 1×(-593.2) ≈ 368 ± 10 kJ/mol

6 AgF + Be3N2 = 2 Ag3N + 3 BeF2
Formation energies (kJ/mol): AgF -204; Be3N2 -601; Ag3N 319; BeF2 -1035.
ΔE = 2×(319) + 3×(-1035) − 6×(-204) − 1×(-601) = -642 ± 60 kJ/mol

4 Na3N + 3 HfI4 = 12 NaI + Hf3N4
Formation energies (kJ/mol): Na3N 78.94; HfI4 -496.26; NaI -289.91; Hf3N4 -1191.00.
ΔE = 12×(-289.91) + 1×(-1191.00) − 4×(78.94) − 3×(-496.26) ≈ -3497 ± 100 kJ/mol

3 Ag2Se + La2Te3 = 3 Ag2Te + La2Se3
Formation energies (kJ/mol): Ag2Se -41.4; La2Te3 -882.2; Ag2Te -32.9; La2Se3 -1111.0.
ΔE = 3×(-32.9) + 1×(-1111.0) − 3×(-41.4) − 1×(-882.2) ≈ -203 ± 40 kJ/mol

3 Na2Se + 2 NdI3 = 6 NaI + Nd2Se3
Formation energies (kJ/mol): Na2Se -367.1; NdI3 -593.9; NaI -289.9; Nd2Se3 -1063.9.
ΔE = 6×(-289.9) + 1×(-1063.9) − 3×(-367.1) − 2×(-593.9) ≈ -514 ± 50 kJ/mol

Ca3N2 + 2 LuBr3 = 3 CaBr2 + 2 LuN
Formation energies (kJ/mol): Ca3N2 -406.76; LuBr3 -768.22; CaBr2 -671.83; LuN -386.64.
ΔE = 3×(-671.83) + 2×(-386.64) − 1×(-406.76) − 2×(-768.22) ≈ -846 ± 40 kJ/mol

CaBr2 + CdO = CaO + CdBr2
Formation energies (kJ/mol): CaBr2 -671.8; CdO -256.8; CaO -635.3; CdBr2 -305.3.
ΔE = 1×(-635.3) + 1×(-305.3) − 1×(-671.8) − 1×(-256.8) ≈ -12 ± 8 kJ/mol

6 AgCl + Gd2Te3 = 3 Ag2Te + 2 GdCl3
Formation energies (kJ/mol): AgCl -127.46; Gd2Te3 -790.60; Ag2Te -32.95; GdCl3 -1015.69.
ΔE = 3×(-32.95) + 2×(-1015.69) − 6×(-127.46) − 1×(-790.60) ≈ -575 ± 50 kJ/mol